# SrIrO3 polymorphs (calculated, from a machine-learned potential, ±7 meV/atom)

A) C2/c, 62.6 Å³ per formula unit, relative energy 0 meV/atom; a = 5.560 Å, b = 9.563 Å, c = 14.141 Å, β = 93.2 °
   Sr: 10 to 12 O at 2.43–3.38 Å
   Ir: 6 O at 1.98–2.06 Å
   O: 2 Ir at 1.98–2.06 Å, 3 to 4 Sr at 2.43–3.38 Å

B) Pnma, 60.6 Å³ per formula unit, relative energy 8 meV/atom; a = 5.578 Å, b = 7.836 Å, c = 5.550 Å
   Sr: 12 O at 2.42–3.35 Å
   Ir: 6 O at 2.00 Å
   O: 2 Ir at 2.00 Å, 4 Sr at 2.42–3.35 Å

C) Cmcm, 62.5 Å³ per formula unit, relative energy 19 meV/atom; a = 5.598 Å, b = 9.421 Å, c = 14.224 Å
   Sr: 10 O at 2.46–2.98 Å
   Ir: 6 O at 1.97–2.06 Å
   O: 2 Ir at 1.97–2.06 Å, 3 to 4 Sr at 2.46–2.98 Å

D) Pm-3m, 61.3 Å³ per formula unit, relative energy 93 meV/atom; a = 3.942 Å
   Sr: 12 O at 2.79 Å
   Ir: 6 O at 1.97 Å
   O: 2 Ir at 1.97 Å, 4 Sr at 2.79 Å